Relaxed crystal structures (computed, machine-learned potential, ±0.05 eV/atom)

H5SbCl6O2
Space group Cc (No. 9), 56 atoms in the conventional cell
Cell: a = 11.854 Å, b = 6.928 Å, c = 12.850 Å, β = 114.30 °
Sb ×4 at 0.2493 0.0044 0.7469
H ×4 at 0.8675 0.8807 0.6175
H ×4 at 0.8348 0.0849 0.6516
H ×4 at 0.7583 0.0135 0.5086
H ×4 at 0.6686 0.0799 0.3525
H ×4 at 0.6333 0.8816 0.3870
Cl ×4 at 0.1362 0.7085 0.1709
Cl ×4 at 0.6172 0.6721 0.0872
Cl ×4 at 0.3814 0.0714 0.6523
Cl ×4 at 0.1182 0.0625 0.3412
Cl ×4 at 0.3832 0.1793 0.9066
Cl ×4 at 0.8639 0.2170 0.8223
O ×4 at 0.8447 0.0131 0.5904
O ×4 at 0.6600 0.0116 0.4147
Volume 240.5 Å³ per formula unit, formation energy -0.970 eV/atom

SmH2ClO2
Space group Pnma (No. 62), 24 atoms in the conventional cell
Cell: a = 12.513 Å, b = 3.750 Å, c = 6.228 Å
Sm ×4 at 0.5618 0.7500 0.2482
H ×4 at 0.6144 0.7500 0.6994
H ×4 at 0.6536 0.2500 0.9433
Cl ×4 at 0.7197 0.2500 0.4114
O ×4 at 0.5442 0.7500 0.6337
O ×4 at 0.5820 0.2500 0.0016
Volume 73.1 Å³ per formula unit, formation energy -2.327 eV/atom